Relaxed crystal structures (calculated, machine-learned potential, ±1.2 kcal/mol per atom)

TbNdFe4
Space group F-43m (No. 216), 24 atoms in the conventional cell
Cell: a = 7.364 Å
Tb ×4 at 0.7500 0.7500 0.7500
Nd ×4 at 0.0000 0.0000 0.5000
Fe ×16 at 0.8752 0.1248 0.8752
Volume 99.8 Å³ per formula unit, formation energy -2 kcal/mol
Same arrangement of atoms: ZrCo4Si, PrHoAl4, PrYFe4, GdPt4In

Cu2Mn3O8
Space group C2/m (No. 12), 26 atoms in the conventional cell
Cell: a = 9.607 Å, b = 5.615 Å, c = 4.896 Å, β = 100.94 °
Mn ×2 at 0.0000 0.0000 0.0000
Mn ×4 at 0.0000 0.7415 0.5000
Cu ×4 at 0.2197 0.5000 0.0668
O ×4 at 0.6016 0.5000 0.3638
O ×4 at 0.8951 0.5000 0.6089
O ×8 at 0.8824 0.2291 0.1354
Volume 129.7 Å³ per formula unit, formation energy -458 kcal/mol

CsSrI3
Space group Cm (No. 8), 10 atoms in the conventional cell
Cell: a = 9.002 Å, b = 8.935 Å, c = 6.357 Å, β = 91.08 °
Cs ×2 at 0.0196 0.0000 0.9555
Sr ×2 at 0.4972 0.0000 0.5158
I ×4 at 0.7463 0.7500 0.5358
I ×2 at 0.4862 0.0000 0.0184
Volume 255.6 Å³ per formula unit, formation energy -215 kcal/mol

CsLaS2
Space group R-3m (No. 166), 12 atoms in the conventional cell
Cell: a = 4.293 Å, c = 23.954 Å
Cs ×3 at 0.0000 0.0000 0.0000
La ×3 at 0.3333 0.6667 0.1667
S ×6 at 0.6667 0.3333 0.1031
Volume 127.4 Å³ per formula unit, formation energy -199 kcal/mol
Same arrangement of atoms: RbPrSe2, KEuO2, RbGdS2, KGdO2

Rb4Ga8P10O41
Space group P1 (No. 1), 63 atoms in the conventional cell
Cell: a = 5.067 Å, b = 8.134 Å, c = 21.514 Å, α = 90.11 °, β = 90.24 °, γ = 92.21 °
Rb: neighbours 10 to 12 O at 2.84–3.67 Å
Ga: neighbours 4 to 6 O at 1.80–2.03 Å
P: neighbours 4 O at 1.50–1.59 Å
O: neighbours 0 to 1 P at 1.50–1.59 Å, 0 to 1 Ga at 1.80–2.03 Å, 0 to 2 Rb at 2.84–3.67 Å
Volume 886.0 Å³ per formula unit, formation energy -3418 kcal/mol

Mg2PrAg
Space group Fm-3m (No. 225), 16 atoms in the conventional cell
Cell: a = 7.112 Å
Pr ×4 at 0.0000 0.0000 0.0000
Mg ×8 at 0.7500 0.7500 0.7500
Ag ×4 at 0.5000 0.0000 0.0000
Volume 89.9 Å³ per formula unit, formation energy -9 kcal/mol
Same arrangement of atoms: LaAgHg2

Na2FeCPO7
Space group P1 (No. 1), 72 atoms in the conventional cell
Cell: a = 5.166 Å, b = 8.791 Å, c = 19.230 Å, α = 85.45 °, β = 89.87 °, γ = 89.57 °
Na: neighbours 5 to 7 O at 2.21–2.98 Å
Fe: neighbours 6 O at 1.87–2.13 Å
P: neighbours 4 O at 1.51–1.55 Å
C: neighbours 3 O at 1.24–1.32 Å
O: neighbours 0 to 1 C at 1.24–1.32 Å, 0 to 4 Na at 2.21–2.98 Å, 0 to 1 Fe at 1.87–2.13 Å, 0 to 1 P at 1.51–1.55 Å
Volume 145.1 Å³ per formula unit, formation energy -586 kcal/mol

NbSe4
Space group P4/ncc (No. 130), 60 atoms in the conventional cell, origin choice 2
Cell: a = 8.285 Å, c = 19.065 Å
Nb ×4 at 0.2500 0.2500 0.7585
Nb ×4 at 0.2500 0.2500 0.4161
Nb ×4 at 0.7500 0.7500 0.9247
Se ×16 at 0.5060 0.6484 0.0015
Se ×16 at 0.5213 0.6440 0.3334
Se ×16 at 0.5022 0.6548 0.6654
Volume 109.1 Å³ per formula unit, formation energy -70 kcal/mol